Relaxed crystal structures (calculated, machine-learned potential, ±5 kJ/mol per atom)

### La3Pd4Ge4
Space group Immm (No. 71), 22 atoms in the conventional cell
Cell: a = 4.204 Å, b = 4.347 Å, c = 25.020 Å
La ×4 at 0.0000 0.0000 0.3519; neighbours 7 Ge at 3.23–3.88 Å, 8 Pd at 3.28–3.34 Å, 6 La at 4.20–4.35 Å
La ×2 at 0.0000 0.5000 0.5000; neighbours 4 Pd at 3.23 Å, 8 Ge at 3.27 Å, 8 La at 4.20–4.35 Å
Ge ×4 at 0.5000 0.0000 0.4499; neighbours 2 Pd at 2.48 Å, 1 Ge at 2.50 Å, 6 La at 3.23–3.27 Å
Ge ×4 at 0.0000 0.0000 0.1967; neighbours 5 Pd at 2.48–2.56 Å, 5 La at 3.26–3.88 Å
Pd ×4 at 0.5000 0.5000 0.4022; neighbours 3 Ge at 2.48 Å, 6 La at 3.23–3.28 Å
Pd ×4 at 0.0000 0.5000 0.2504; neighbours 4 Ge at 2.48–2.56 Å, 4 Pd at 3.02 Å, 4 La at 3.31–3.34 Å
Volume 228.6 Å³ per formula unit, formation energy -1036 kJ/mol

### ScAu2Zn
Space group Fm-3m (No. 225), 16 atoms in the conventional cell
Cell: a = 6.479 Å
Sc ×4 at 0.5000 0.5000 0.5000; neighbours 8 Au at 2.81 Å, 6 Zn at 3.24 Å
Zn ×4 at 0.5000 0.5000 0.0000; neighbours 8 Au at 2.81 Å, 6 Sc at 3.24 Å
Au ×8 at 0.2500 0.7500 0.7500; neighbours 4 Zn at 2.81 Å, 4 Sc at 2.81 Å, 6 Au at 3.24 Å
Volume 68.0 Å³ per formula unit, formation energy -234 kJ/mol